## AH4P2O9 (P2_1/c), A = Ti, Zr and Hf (computed, from a machine-learned potential, ±0.05 eV per atom)

compound,a (Å),b (Å),c (Å),β (°),formation energy (eV per formula unit)
TiH4P2O9,8.573,4.958,16.054,110.2,-34.50
ZrH4P2O9,8.966,5.206,16.216,111.1,-36.45
HfH4P2O9,8.949,5.179,16.327,111.7,-36.74